# Tm2O3 with oxides of the lanthanides (computed, from a machine-learned potential, ±1.9 kcal/mol)

element  reaction                  energy per formula unit of product (kcal/mol)
La       La2O3 + Tm2O3 ⟶ 2 LaTmO3  -2
Ce       Ce2O3 + Tm2O3 ⟶ 2 CeTmO3  1
Sm       Sm2O3 + Tm2O3 ⟶ 2 SmTmO3  5
Eu       Eu2O3 + Tm2O3 ⟶ 2 EuTmO3  5

* * *

# IrO2 with oxides of the alkaline earth metals (±0.08 eV)

| element | reaction | energy per formula unit of product (eV) |
| --- | --- | --- |
| Ca | CaO + IrO2 -> CaIrO3 | -0.20 |
| Sr | SrO + IrO2 -> SrIrO3 | -0.26 |
| Ba | BaO + IrO2 -> BaIrO3 | -0.73 |

* * *

# Crystal structures (±0.7 kcal/mol per atom)

ZnVO2
Space group C2 (No. 5), 32 atoms in the conventional cell
Cell: a = 14.811 Å, b = 2.979 Å, c = 10.386 Å, β = 131.21 °
V ×4 at 0.6501 0.0370 0.8189; neighbours 6 O at 1.99–2.15 Å
V ×4 at 0.6515 0.5841 0.4917; neighbours 6 O at 1.99–2.09 Å
Zn ×4 at 0.3390 0.8189 0.8397; neighbours 3 O at 1.99–2.15 Å
Zn ×4 at 0.5078 0.2967 0.1286; neighbours 2 O at 2.04–2.11 Å
O ×4 at 0.8337 0.0454 0.2942; neighbours 3 V at 1.99–2.09 Å, 1 Zn at 2.06 Å
O ×4 at 0.4700 0.0816 0.6660; neighbours 3 V at 2.02–2.07 Å, 1 Zn at 2.04 Å
O ×4 at 0.6600 0.5438 0.9676; neighbours 3 V at 2.07–2.15 Å, 2 Zn at 2.11–2.15 Å
O ×4 at 0.2711 0.5798 0.6127; neighbours 1 Zn at 1.99 Å, 3 V at 1.99–2.03 Å
Volume 43.1 Å³ per formula unit, formation energy -169 kcal/mol

---

Zn2V2O7
Space group C2/m (No. 12), 22 atoms in the conventional cell
Cell: a = 6.672 Å, b = 8.411 Å, c = 4.971 Å, β = 105.91 °
V ×4 at 0.7674 0.0000 0.0979; neighbours 5 O at 1.69–2.56 Å
Zn ×4 at 0.5000 0.1852 0.5000; neighbours 4 O at 2.00–2.05 Å
O ×4 at 0.5798 0.0000 0.7763; neighbours 2 V at 1.74–2.56 Å, 2 Zn at 2.05 Å
O ×8 at 0.2236 0.8331 0.7102; neighbours 1 V at 1.69 Å, 1 Zn at 2.00 Å
O ×2 at 0.5000 0.5000 0.0000; neighbours 2 V at 1.75 Å
Volume 134.2 Å³ per formula unit, formation energy -547 kcal/mol

---

Zr15VO32
Space group P1 (No. 1), 48 atoms in the conventional cell
Cell: a = 5.178 Å, b = 10.218 Å, c = 10.568 Å, α = 99.28 °, β = 90.14 °, γ = 90.21 °
Zr ×1 at 0.5414 0.8643 0.1465; neighbours 7 O at 2.03–2.27 Å
Zr ×1 at 0.9579 0.8641 0.3942; neighbours 7 O at 2.08–2.23 Å
Zr ×1 at 0.5417 0.8630 0.6445; neighbours 7 O at 2.05–2.24 Å
Zr ×1 at 0.9613 0.8613 0.8950; neighbours 7 O at 2.04–2.25 Å
Zr ×1 at 0.0408 0.6387 0.1046; neighbours 7 O at 2.04–2.24 Å
Zr ×1 at 0.4552 0.6363 0.3545; neighbours 7 O at 2.03–2.27 Å
Zr ×1 at 0.0396 0.6364 0.6025; neighbours 7 O at 2.04–2.26 Å
Zr ×1 at 0.4601 0.6374 0.8534; neighbours 7 O at 2.04–2.26 Å
Zr ×1 at 0.5416 0.3597 0.1488; neighbours 7 O at 2.06–2.25 Å
Zr ×1 at 0.9546 0.3547 0.3949; neighbours 7 O at 2.06–2.19 Å
Zr ×1 at 0.5366 0.3591 0.6421; neighbours 7 O at 2.03–2.25 Å
Zr ×1 at 0.9565 0.3626 0.8963; neighbours 7 O at 2.04–2.25 Å
Zr ×1 at 0.0415 0.1392 0.1080; neighbours 7 O at 2.05–2.24 Å
Zr ×1 at 0.0391 0.1413 0.6046; neighbours 7 O at 2.05–2.27 Å
Zr ×1 at 0.4584 0.1383 0.8551; neighbours 7 O at 2.03–2.26 Å
V ×1 at 0.4481 0.1290 0.3508; neighbours 7 O at 1.83–2.31 Å
O ×1 at 0.8363 0.9647 0.0784; neighbours 3 Zr at 2.03–2.15 Å
O ×1 at 0.6714 0.9787 0.3291; neighbours 1 V at 1.91 Å, 2 Zr at 2.08–2.19 Å
O ×1 at 0.8379 0.9658 0.5739; neighbours 3 Zr at 2.05–2.11 Å
O ×1 at 0.6731 0.9666 0.8258; neighbours 3 Zr at 2.04–2.14 Å
O ×1 at 0.2599 0.7769 0.0106; neighbours 4 Zr at 2.13–2.26 Å
O ×1 at 0.2427 0.7772 0.2603; neighbours 4 Zr at 2.14–2.24 Å
O ×1 at 0.2551 0.7771 0.5087; neighbours 4 Zr at 2.15–2.25 Å
O ×1 at 0.7569 0.7307 0.2414; neighbours 4 Zr at 2.14–2.27 Å
O ×1 at 0.2436 0.7756 0.7590; neighbours 4 Zr at 2.14–2.26 Å
O ×1 at 0.7416 0.7259 0.4885; neighbours 4 Zr at 2.15–2.24 Å
O ×1 at 0.7574 0.7242 0.7385; neighbours 4 Zr at 2.15–2.25 Å
O ×1 at 0.7435 0.7245 0.9896; neighbours 4 Zr at 2.14–2.27 Å
O ×1 at 0.3331 0.5348 0.1721; neighbours 3 Zr at 2.04–2.13 Å
O ×1 at 0.1623 0.5336 0.4209; neighbours 3 Zr at 2.03–2.13 Å
O ×1 at 0.8323 0.4655 0.0790; neighbours 3 Zr at 2.05–2.15 Å
O ×1 at 0.3344 0.5349 0.6701; neighbours 3 Zr at 2.04–2.15 Å
O ×1 at 0.6680 0.4660 0.3285; neighbours 3 Zr at 2.04–2.13 Å
O ×1 at 0.1629 0.5366 0.9216; neighbours 3 Zr at 2.04–2.14 Å
O ×1 at 0.8340 0.4608 0.5777; neighbours 3 Zr at 2.03–2.15 Å
O ×1 at 0.6626 0.4638 0.8278; neighbours 3 Zr at 2.04–2.18 Å
O ×1 at 0.2554 0.2764 0.0127; neighbours 4 Zr at 2.14–2.26 Å
O ×1 at 0.2526 0.2685 0.2655; neighbours 1 V at 2.07 Å, 3 Zr at 2.16–2.24 Å
O ×1 at 0.2493 0.2753 0.5103; neighbours 3 Zr at 2.12–2.19 Å, 1 V at 2.31 Å
O ×1 at 0.7595 0.2234 0.2399; neighbours 3 Zr at 2.11–2.19 Å, 1 V at 2.29 Å
O ×1 at 0.2412 0.2756 0.7614; neighbours 4 Zr at 2.15–2.24 Å
O ×1 at 0.7266 0.2174 0.4849; neighbours 1 V at 2.11 Å, 3 Zr at 2.17–2.27 Å
O ×1 at 0.7568 0.2244 0.7390; neighbours 4 Zr at 2.12–2.25 Å
O ×1 at 0.7425 0.2236 0.9905; neighbours 4 Zr at 2.13–2.25 Å
O ×1 at 0.3379 0.0381 0.1809; neighbours 1 V at 1.97 Å, 2 Zr at 2.05–2.07 Å
O ×1 at 0.1891 0.0402 0.4184; neighbours 1 V at 1.83 Å, 2 Zr at 2.14–2.21 Å
O ×1 at 0.3299 0.0347 0.6724; neighbours 3 Zr at 2.05–2.15 Å
O ×1 at 0.1758 0.0331 0.9268; neighbours 3 Zr at 2.03–2.16 Å
Volume 551.7 Å³ per formula unit, formation energy -4095 kcal/mol

---

Zr9V9O2
Space group C2/m (No. 12), 160 atoms in the conventional cell
Cell: a = 14.807 Å, b = 8.544 Å, c = 20.958 Å, β = 90.08 °
Zr ×4 at 0.4595 0.0000 0.6452; neighbours 2 O at 2.27 Å, 6 V at 2.92–3.12 Å
Zr ×4 at 0.2928 0.5000 0.9789; neighbours 2 O at 2.27 Å, 6 V at 2.93–3.14 Å, 8 Zr at 3.18–3.24 Å
Zr ×4 at 0.1259 0.0000 0.3116; neighbours 2 O at 2.27 Å, 6 V at 2.92–3.11 Å, 2 Zr at 3.17 Å
Zr ×4 at 0.3718 0.5000 0.4381; neighbours 1 O at 2.27 Å, 6 V at 2.91–3.08 Å
Zr ×4 at 0.2058 0.0000 0.7712; neighbours 1 O at 2.27 Å, 6 V at 2.92–3.08 Å, 4 Zr at 3.18–3.22 Å
Zr ×4 at 0.0390 0.5000 0.1056; neighbours 6 V at 2.90–3.10 Å, 8 Zr at 3.19–3.29 Å
Zr ×8 at 0.2705 0.1892 0.6452; neighbours 2 O at 2.27 Å, 6 V at 2.92–3.12 Å
Zr ×8 at 0.1038 0.6923 0.9774; neighbours 1 O at 2.27 Å, 6 V at 2.90–3.09 Å, 8 Zr at 3.15–3.29 Å
Zr ×8 at 0.4368 0.6891 0.3119; neighbours 2 O at 2.27 Å, 6 V at 2.92–3.13 Å, 2 Zr at 3.18 Å
Zr ×8 at 0.0640 0.8080 0.4380; neighbours 1 O at 2.27 Å, 6 V at 2.92–3.08 Å
Zr ×8 at 0.3978 0.8079 0.7715; neighbours 1 O at 2.27 Å, 6 V at 2.91–3.09 Å, 4 Zr at 3.17–3.22 Å
Zr ×8 at 0.2309 0.3074 0.1047; neighbours 1 O at 2.27 Å, 6 V at 2.91–3.08 Å, 7 Zr at 3.15–3.28 Å
V ×4 at 0.1666 0.5000 0.4620; neighbours 6 V at 2.59–2.72 Å, 6 Zr at 2.92–3.08 Å
V ×4 at 0.0004 0.0000 0.7954; neighbours 6 V at 2.58–2.73 Å, 6 Zr at 2.92–3.08 Å
V ×4 at 0.3346 0.0000 0.1281; neighbours 6 V at 2.59–2.73 Å, 6 Zr at 2.90–3.08 Å
V ×4 at 0.2734 0.5000 0.5674; neighbours 6 V at 2.58–2.74 Å, 6 Zr at 2.92–3.12 Å
V ×4 at 0.1074 0.0000 0.9005; neighbours 6 V at 2.58–2.74 Å, 6 Zr at 2.91–3.08 Å
V ×4 at 0.4400 0.0000 0.2341; neighbours 6 V at 2.58–2.74 Å, 6 Zr at 2.91–3.12 Å
V ×8 at 0.1133 0.6601 0.5673; neighbours 6 V at 2.58–2.74 Å, 6 Zr at 2.91–3.12 Å
V ×8 at 0.4478 0.6623 0.9015; neighbours 6 V at 2.59–2.77 Å, 6 Zr at 2.90–3.14 Å
V ×8 at 0.2793 0.1597 0.2339; neighbours 6 V at 2.58–2.74 Å, 6 Zr at 2.91–3.13 Å
V ×4 at 0.3331 0.0000 0.3333; neighbours 6 V at 2.61 Å, 6 Zr at 3.10 Å
V ×2 at 0.5000 0.5000 0.0000; neighbours 6 V at 2.60–2.62 Å, 6 Zr at 3.08–3.10 Å
V ×2 at 0.5000 0.0000 0.5000; neighbours 6 V at 2.58 Å, 6 Zr at 3.08–3.10 Å
V ×4 at 0.3340 0.5000 0.8341; neighbours 6 V at 2.59–2.62 Å, 6 Zr at 3.08–3.11 Å
V ×4 at 0.2500 0.2500 0.5000; neighbours 6 V at 2.58 Å, 6 Zr at 3.08–3.10 Å
V ×8 at 0.0839 0.7508 0.8326; neighbours 6 V at 2.58 Å, 6 Zr at 3.07–3.10 Å
O ×4 at 0.3331 0.5000 0.3334; neighbours 6 Zr at 2.27 Å
O ×4 at 0.2500 0.2500 0.0000; neighbours 6 Zr at 2.27 Å
O ×8 at 0.0831 0.7501 0.3332; neighbours 6 Zr at 2.27 Å
Volume 331.4 Å³ per formula unit, formation energy -285 kcal/mol

---

WO3
Space group P31m (No. 157), 12 atoms in the conventional cell
Cell: a = 7.332 Å, c = 3.878 Å
W ×3 at 0.0000 0.4679 0.0408; neighbours 6 O at 1.76–2.14 Å
O ×6 at 0.7811 0.2056 0.9842; neighbours 2 W at 1.80–2.03 Å
O ×3 at 0.4900 0.0000 0.4914; neighbours 2 W at 1.76–2.14 Å
Volume 60.2 Å³ per formula unit, formation energy -201 kcal/mol

---

WO2
Space group C2/m (No. 12), 6 atoms in the conventional cell
Cell: a = 5.282 Å, b = 2.760 Å, c = 5.077 Å, β = 108.67 °
W ×2 at 0.5000 0.0000 0.5000; neighbours 6 O at 2.01–2.06 Å, 2 W at 2.76 Å
O ×4 at 0.7369 0.0000 0.2588; neighbours 3 W at 2.01–2.06 Å
Volume 35.1 Å³ per formula unit, formation energy -109 kcal/mol

---

WO2
Space group P1 (No. 1), 102 atoms in the conventional cell
Cell: a = 10.840 Å, b = 11.089 Å, c = 11.140 Å, α = 95.23 °, β = 92.08 °, γ = 96.30 °
W: neighbours 4 to 7 O at 1.69–2.84 Å, 0 to 4 W at 2.36–2.86 Å
O: neighbours 1 to 5 W at 1.69–2.84 Å
Volume 38.9 Å³ per formula unit, formation energy -112 kcal/mol

---

WO2
Space group P1 (No. 1), 102 atoms in the conventional cell
Cell: a = 10.718 Å, b = 11.147 Å, c = 11.641 Å, α = 88.39 °, β = 81.89 °, γ = 88.69 °
W: neighbours 4 to 6 O at 1.69–2.82 Å, 0 to 4 W at 2.39–2.89 Å
O: neighbours 1 to 5 W at 1.69–2.82 Å
Volume 40.5 Å³ per formula unit, formation energy -112 kcal/mol

* * *

# Reaction energies between solids at 0 K

Na2O + SO2 = Na2SO3   -84 ± 3 kcal/mol
6 BaO + ZrO2 = Ba6ZrO8   -10 ± 6 kcal/mol